MoO3 with oxides of the 3d metals (computed, machine-learned potential, ±7 kcal/mol)

element,reaction,reaction energy per formula unit formed (kcal/mol),change in volume (%)
Sc,Sc2O3 + 3 MoO3 = Sc2Mo3O12,-14,45.6
Cr,Cr2O3 + 3 MoO3 = Cr2Mo3O12,3,32.3
Fe,Fe2O3 + 3 MoO3 = Fe2Mo3O12,8,34.3

* * *

SO3 with oxides of the lanthanides (±40 kJ/mol)

| element | reaction | energy per formula unit of product (kJ/mol) |
| --- | --- | --- |
| La | La2O3 + 3 SO3 ⟶ La2S3O12 | -705 |
| Pr | Pr2O3 + 3 SO3 ⟶ Pr2S3O12 | -747 |
| Nd | Nd2O3 + 3 SO3 ⟶ Nd2S3O12 | -743 |
| Sm | Sm2O3 + 3 SO3 ⟶ Sm2S3O12 | -722 |
| Dy | Dy2O3 + 3 SO3 ⟶ Dy2S3O12 | -673 |
| Ho | Ho2O3 + 3 SO3 ⟶ Ho2S3O12 | -668 |
| Er | Er2O3 + 3 SO3 ⟶ Er2S3O12 | -669 |
| Tm | Tm2O3 + 3 SO3 ⟶ Tm2S3O12 | -662 |
| Lu | Lu2O3 + 3 SO3 ⟶ Lu2S3O12 | -623 |

* * *

Sb2O5 with oxides of the lanthanides (±2 kcal/mol)

element,reaction,reaction energy per formula unit formed (kcal/mol),change in volume (%)
La,La2O3 + Sb2O5 -> 2 LaSbO4,-32,8.6
Pr,Pr2O3 + Sb2O5 -> 2 PrSbO4,-30,-3.9
Nd,Nd2O3 + Sb2O5 -> 2 NdSbO4,-30,-3.9
Sm,Sm2O3 + Sb2O5 -> 2 SmSbO4,-30,-3.6
Eu,Eu2O3 + Sb2O5 -> 2 EuSbO4,-27,-3.5
Gd,Gd2O3 + Sb2O5 -> 2 GdSbO4,-29,-3.5
Tb,Tb2O3 + Sb2O5 -> 2 TbSbO4,-29,-3.2
Dy,Dy2O3 + Sb2O5 -> 2 DySbO4,-29,-3.1
Ho,Ho2O3 + Sb2O5 -> 2 HoSbO4,-29,-3.2
Er,Er2O3 + Sb2O5 -> 2 ErSbO4,-29,-3.2
Tm,Tm2O3 + Sb2O5 -> 2 TmSbO4,-28,-3.2
Lu,Lu2O3 + Sb2O5 -> 2 LuSbO4,-25,-3.1

* * *

TeO2 with oxides of the lanthanides (±0.5 eV)

- La: reaction La2O3 + 4 TeO2 → La2Te4O11, reaction energy per formula unit formed -2.78 eV
- Ce: reaction Ce2O3 + 4 TeO2 → Ce2Te4O11, reaction energy per formula unit formed -2.61 eV
- Pr: reaction Pr2O3 + 4 TeO2 → Pr2Te4O11, reaction energy per formula unit formed -2.50 eV
- Nd: reaction Nd2O3 + 4 TeO2 → Nd2Te4O11, reaction energy per formula unit formed -2.49 eV
- Sm: reaction Sm2O3 + 4 TeO2 → Sm2Te4O11, reaction energy per formula unit formed -2.39 eV
- Eu: reaction Eu2O3 + 4 TeO2 → Eu2Te4O11, reaction energy per formula unit formed -2.14 eV
- Gd: reaction Gd2O3 + 4 TeO2 → Gd2Te4O11, reaction energy per formula unit formed -2.32 eV
- Tb: reaction Tb2O3 + 4 TeO2 → Tb2Te4O11, reaction energy per formula unit formed -2.25 eV
- Dy: reaction Dy2O3 + 4 TeO2 → Dy2Te4O11, reaction energy per formula unit formed -2.26 eV
- Ho: reaction Ho2O3 + 4 TeO2 → Ho2Te4O11, reaction energy per formula unit formed -2.18 eV
- Er: reaction Er2O3 + 4 TeO2 → Er2Te4O11, reaction energy per formula unit formed -2.14 eV
- Tm: reaction Tm2O3 + 4 TeO2 → Tm2Te4O11, reaction energy per formula unit formed -2.02 eV
- Lu: reaction Lu2O3 + 4 TeO2 → Lu2Te4O11, reaction energy per formula unit formed -1.68 eV